# Polymorphs of LiCuF2 (calculated, from a machine-learned potential, ±7 meV/atom)

a) P2_1/c, 46.3 Å³ per formula unit, energy above the lowest 40 meV/atom; a = 5.944 Å, b = 5.716 Å, c = 5.459 Å, β = 92.9 °
   Li (0.092, 0.169, 0.826): 5 F at 1.87–2.07 Å
   Cu (0.415, 0.755, 0.919): 2 F at 1.83 Å
   F (0.288, 0.171, 0.548): 1 Cu at 1.83 Å, 2 Li at 1.87–1.96 Å
   F (0.117, 0.840, 0.882): 1 Cu at 1.84 Å, 3 Li at 1.91–2.07 Å

b) R-3m, 42.3 Å³ per formula unit, energy above the lowest 0 meV/atom; a = 2.912 Å, c = 17.265 Å
   Li (0.667, 0.333, 0.833): 6 F at 1.99 Å
   Cu (0.000, 0.000, 0.000): 2 F at 1.81 Å
   F (0.333, 0.667, 0.772): 1 Cu at 1.81 Å, 3 Li at 1.99 Å

# Polymorphs of LiCuF3 (±0.8 kcal/mol)

a) P6_122, 49.0 Å³ per formula unit, relative energy 2.1 kcal/mol; a = 4.936 Å, c = 13.946 Å
   Li: 6 F at 1.91–2.03 Å
   Cu: 6 F at 1.91–2.27 Å
   F: 2 Cu at 1.91–2.27 Å, 2 Li at 1.91–2.03 Å
b) Amm2, 53.0 Å³ per formula unit, relative energy 8.6 kcal/mol; a = 8.853 Å, b = 6.514 Å, c = 7.356 Å
   Li: 5 to 6 F at 1.79–2.21 Å
   Cu: 5 F at 1.85–2.17 Å
   F: 0 to 3 Li at 1.79–2.21 Å, 1 to 2 Cu at 1.85–2.17 Å
c) P2_1/c, 50.8 Å³ per formula unit, relative energy 0.9 kcal/mol; a = 5.012 Å, b = 5.200 Å, c = 9.011 Å, β = 120.1 °
   Li: 6 F at 1.92–2.34 Å
   Cu: 4 to 6 F at 1.88–2.24 Å
   F: 1 to 2 Cu at 1.88–2.24 Å, 2 Li at 1.92–2.34 Å
d) P2_1/c, 55.7 Å³ per formula unit, relative energy 1.8 kcal/mol; a = 3.193 Å, b = 9.645 Å, c = 7.502 Å, β = 105.5 °
   Li: 4 F at 1.85–1.98 Å
   Cu: 5 F at 1.87–2.14 Å
   F: 1 to 2 Li at 1.85–1.98 Å, 1 to 2 Cu at 1.87–2.14 Å
e) Pmn2_1, 52.7 Å³ per formula unit, relative energy 1.7 kcal/mol; a = 8.411 Å, b = 4.832 Å, c = 5.182 Å
   Li: 5 to 6 F at 1.88–2.02 Å
   Cu: 6 F at 1.89–2.32 Å
   F: 2 Cu at 1.89–2.32 Å, 1 to 2 Li at 1.88–2.02 Å
f) Cc, 51.1 Å³ per formula unit, relative energy 0.0 kcal/mol; a = 8.438 Å, b = 5.271 Å, c = 5.461 Å, β = 122.8 °
   Li: 6 F at 1.86–2.35 Å
   Cu: 6 F at 1.87–2.25 Å
   F: 2 Li at 1.86–2.35 Å, 2 Cu at 1.87–2.25 Å
g) P-1, 50.6 Å³ per formula unit, relative energy 1.2 kcal/mol; a = 5.069 Å, b = 5.195 Å, c = 7.723 Å, α = 89.1 °, β = 86.8 °, γ = 86.1 °
   Li: 4 to 5 F at 1.89–2.37 Å
   Cu: 4 to 6 F at 1.86–2.36 Å
   F: 1 to 2 Cu at 1.86–2.36 Å, 1 to 2 Li at 1.89–2.37 Å

# Polymorphs of LiCuHo2Si4O12 (±3 kcal/mol)

A) P1, 244.4 Å³ per formula unit, relative energy 28.6 kcal/mol; a = 5.161 Å, b = 7.083 Å, c = 7.531 Å, α = 65.7 °, β = 84.1 °, γ = 76.9 °
   Li: 5 O at 1.86–2.19 Å
   Ho: 7 O at 2.11–2.69 Å
   Cu: 3 O at 1.97–2.42 Å
   Si: 4 O at 1.58–1.70 Å
   O: 1 to 2 Si at 1.58–1.70 Å, 0 to 2 Ho at 2.11–2.69 Å, 0 to 1 Cu at 1.97–2.42 Å, 0 to 1 Li at 1.86–2.19 Å
B) P-1, 242.6 Å³ per formula unit, relative energy 10.4 kcal/mol; a = 4.952 Å, b = 7.113 Å, c = 7.909 Å, α = 63.3 °, β = 82.7 °, γ = 77.2 °
   Li: 6 O at 2.04–2.20 Å
   Ho: 6 O at 2.18–2.34 Å
   Cu: 4 O at 2.03–2.30 Å
   Si: 4 O at 1.60–1.65 Å
   O: 1 to 2 Si at 1.60–1.65 Å, 0 to 1 Cu at 2.03–2.30 Å, 0 to 1 Li at 2.04–2.20 Å, 0 to 2 Ho at 2.18–2.34 Å
C) Cm, 241.8 Å³ per formula unit, relative energy 0.0 kcal/mol; a = 7.088 Å, b = 14.039 Å, c = 4.959 Å, β = 101.5 °
   Li: 3 O at 1.92–2.00 Å
   Ho: 7 O at 2.20–3.21 Å
   Cu: 3 O at 1.97–2.04 Å
   Si: 4 O at 1.59–1.67 Å
   O: 1 to 2 Si at 1.59–1.67 Å, 0 to 1 Cu at 1.97–2.04 Å, 0 to 2 Ho at 2.20–3.21 Å, 0 to 1 Li at 1.92–2.00 Å